Relaxed crystal structures (calculated, machine-learned potential, ±5 kJ/mol per atom)

Cr3IrN
Space group Pm-3m (No. 221), 5 atoms in the conventional cell
Cell: a = 3.831 Å
Cr ×3 at 0.5000 0.0000 0.0000; neighbours 2 N at 1.92 Å, 4 Ir at 2.71 Å, 8 Cr at 2.71 Å
Ir ×1 at 0.5000 0.5000 0.5000; neighbours 12 Cr at 2.71 Å
N ×1 at 0.0000 0.0000 0.0000; neighbours 6 Cr at 1.92 Å
Volume 56.2 Å³ per formula unit, formation energy -152 kJ/mol
Same arrangement of atoms: Sc3SnC, Lu3InC, Fe3RhN, Fe3SnC

Cr2Ir2O5
Space group Pm (No. 6), 9 atoms in the conventional cell
Cell: a = 4.200 Å, b = 2.996 Å, c = 8.226 Å, β = 98.21 °
Cr ×1 at 0.6366 0.5000 0.2957; neighbours 5 O at 1.87–1.99 Å
Cr ×1 at 0.4786 0.5000 0.7370; neighbours 3 O at 1.77–1.88 Å, 2 Ir at 2.55 Å
Ir ×1 at 0.0505 0.0000 0.0088; neighbours 6 O at 1.97–1.98 Å
Ir ×1 at 0.3086 0.0000 0.4883; neighbours 3 O at 2.04–2.34 Å, 2 Cr at 2.55 Å
O ×1 at 0.8537 0.5000 0.1130; neighbours 1 Cr at 1.87 Å, 2 Ir at 1.97 Å
O ×1 at 0.2489 0.5000 0.9019; neighbours 1 Cr at 1.77 Å, 2 Ir at 1.98 Å
O ×1 at 0.8180 0.0000 0.4394; neighbours 2 Cr at 1.99 Å, 2 Ir at 2.04–2.23 Å
O ×1 at 0.3729 0.0000 0.2100; neighbours 2 Cr at 1.94 Å, 2 Ir at 1.98–2.34 Å
O ×1 at 0.7323 0.0000 0.8058; neighbours 2 Cr at 1.88 Å, 1 Ir at 1.98 Å
Volume 102.5 Å³ per formula unit, formation energy -913 kJ/mol

---

Relaxed crystal structures (±0.05 eV/atom)

Zn2CrIrO6
Space group P2_1/c (No. 14), 20 atoms in the conventional cell
Cell: a = 5.100 Å, b = 5.124 Å, c = 9.056 Å, β = 124.19 °
Zn ×4 at 0.7412 0.4660 0.2499; neighbours 4 O at 2.00–2.05 Å
Cr ×2 at 0.5000 0.0000 0.0000; neighbours 6 O at 1.93–2.00 Å
Ir ×2 at 0.0000 0.0000 0.5000; neighbours 6 O at 1.95–2.01 Å
O ×4 at 0.3663 0.9190 0.7507; neighbours 1 Cr at 2.00 Å, 2 Zn at 2.00–2.05 Å, 1 Ir at 2.01 Å
O ×4 at 0.7351 0.6783 0.0620; neighbours 1 Cr at 1.93 Å, 1 Ir at 1.96 Å, 1 Zn at 2.01 Å
O ×4 at 0.1131 0.6743 0.4369; neighbours 1 Cr at 1.94 Å, 1 Ir at 1.95 Å, 1 Zn at 2.00 Å
Volume 97.9 Å³ per formula unit, formation energy -1.504 eV/atom

K3Cr
Space group I4/mmm (No. 139), 8 atoms in the conventional cell
Cell: a = 6.098 Å, c = 10.426 Å
K ×2 at 0.0000 0.0000 0.5000; neighbours 8 K at 4.01 Å
K ×4 at 0.5000 0.0000 0.2500; neighbours 4 Cr at 4.01 Å, 8 K at 4.01–4.31 Å
Cr ×2 at 0.0000 0.0000 0.0000; neighbours 8 K at 4.01 Å
Volume 193.9 Å³ per formula unit, formation energy 0.613 eV/atom

K3Cr
Space group Fm-3m (No. 225), 16 atoms in the conventional cell
Cell: a = 9.182 Å
K ×8 at 0.7500 0.7500 0.2500; neighbours 10 K at 3.98–4.59 Å, 4 Cr at 3.98 Å
K ×4 at 0.0000 0.5000 0.0000; neighbours 8 K at 3.98 Å
Cr ×4 at 0.5000 0.0000 0.5000; neighbours 8 K at 3.98 Å
Volume 193.5 Å³ per formula unit, formation energy 0.612 eV/atom
Same arrangement of atoms: K3Dy, K3Si, Yb3Al

K3Cr
Space group Pm-3m (No. 221), 4 atoms in the conventional cell
Cell: a = 5.831 Å
K ×3 at 0.0000 0.5000 0.5000; neighbours 8 K at 4.12 Å, 4 Cr at 4.12 Å
Cr ×1 at 0.0000 0.0000 0.0000; neighbours 12 K at 4.12 Å
Volume 198.3 Å³ per formula unit, formation energy 0.622 eV/atom
Same arrangement of atoms: Rb3Tm, Fe3Ag, K3In, Ho3Pu

KLaCrNbO6
Space group F-43m (No. 216), 40 atoms in the conventional cell
Cell: a = 7.837 Å
K ×4 at 0.2500 0.2500 0.2500; neighbours 12 O at 2.77 Å
La ×4 at 0.7500 0.2500 0.2500; neighbours 12 O at 2.77 Å
Nb ×4 at 0.0000 0.5000 0.5000; neighbours 6 O at 1.96 Å
Cr ×4 at 0.0000 0.0000 0.5000; neighbours 6 O at 1.96 Å
O ×24 at 0.7496 0.0000 0.0000; neighbours 1 Cr at 1.96 Å, 1 Nb at 1.96 Å, 2 La at 2.77 Å, 2 K at 2.77 Å
Volume 120.3 Å³ per formula unit, formation energy -2.917 eV/atom
Same arrangement of atoms: BaSrNiBiO6, SrZrSnVO6, SrEuDySbO6, SrCaTbSbO6

KLaCr2O8
Space group P2_1/c (No. 14), 48 atoms in the conventional cell
Cell: a = 8.654 Å, b = 7.449 Å, c = 10.987 Å, β = 92.48 °
K ×4 at 0.4291 0.1525 0.6641; neighbours 10 O at 2.70–3.25 Å
La ×4 at 0.0602 0.8399 0.8437; neighbours 9 O at 2.49–2.73 Å
Cr ×4 at 0.2872 0.6658 0.5880; neighbours 4 O at 1.61–1.68 Å
Cr ×4 at 0.8053 0.8390 0.6060; neighbours 4 O at 1.61–1.68 Å
O ×4 at 0.2682 0.8223 0.6941; neighbours 1 Cr at 1.66 Å, 1 La at 2.49 Å, 2 K at 2.85–3.25 Å
O ×4 at 0.1171 0.5623 0.5613; neighbours 1 Cr at 1.68 Å, 2 La at 2.52 Å
O ×4 at 0.3147 0.7539 0.4532; neighbours 1 Cr at 1.65 Å, 1 La at 2.56 Å, 1 K at 2.70 Å
O ×4 at 0.4200 0.5236 0.6289; neighbours 1 Cr at 1.61 Å, 2 K at 2.75–2.79 Å
O ×4 at 0.8533 0.6618 0.6932; neighbours 1 Cr at 1.67 Å, 2 La at 2.55–2.73 Å, 1 K at 2.96 Å
O ×4 at 0.9050 0.0060 0.6762; neighbours 1 Cr at 1.68 Å, 2 La at 2.52–2.55 Å
O ×4 at 0.6214 0.8700 0.6058; neighbours 1 Cr at 1.61 Å, 3 K at 2.77–3.05 Å
O ×4 at 0.8575 0.8126 0.4656; neighbours 1 Cr at 1.64 Å, 1 La at 2.52 Å, 1 K at 2.82 Å
Volume 176.9 Å³ per formula unit, formation energy -2.341 eV/atom

KLaCrZrO6
Space group P1 (No. 1), 10 atoms in the conventional cell
Cell: a = 5.553 Å, b = 5.566 Å, c = 5.575 Å, α = 91.32 °, β = 119.30 °, γ = 119.07 °
K ×1 at 0.5009 0.7496 0.2507; neighbours 12 O at 2.64–2.99 Å
La ×1 at 0.5059 0.2487 0.7507; neighbours 12 O at 2.47–3.17 Å
Zr ×1 at 0.9999 0.4943 0.5050; neighbours 6 O at 2.02–2.15 Å
Cr ×1 at 0.0007 0.9933 0.0063; neighbours 6 O at 1.83–1.98 Å
O ×1 at 0.4871 0.2721 0.2925; neighbours 1 Cr at 1.96 Å, 1 Zr at 2.06 Å, 2 La at 2.51–3.07 Å, 2 K at 2.64–2.95 Å
O ×1 at 0.5119 0.6977 0.7332; neighbours 1 Cr at 1.97 Å, 1 Zr at 2.06 Å, 2 La at 2.49–3.08 Å, 2 K at 2.69–2.93 Å
O ×1 at 0.0060 0.7629 0.2348; neighbours 1 Cr at 1.83 Å, 1 Zr at 2.15 Å, 2 K at 2.74–2.81 Å, 2 La at 2.79 Å
O ×1 at 0.9848 0.2436 0.7600; neighbours 1 Cr at 1.98 Å, 1 Zr at 2.02 Å, 2 La at 2.65–2.91 Å, 2 K at 2.79 Å
O ×1 at 0.0802 0.8267 0.7792; neighbours 1 Cr at 1.88 Å, 1 Zr at 2.09 Å, 2 La at 2.47–3.17 Å, 2 K at 2.75–2.92 Å
O ×1 at 0.9225 0.2111 0.1876; neighbours 1 Cr at 1.89 Å, 1 Zr at 2.07 Å, 2 La at 2.51–3.12 Å, 2 K at 2.68–2.99 Å
Volume 123.4 Å³ per formula unit, formation energy -2.977 eV/atom

K8Li9Cr4O16
Space group P1 (No. 1), 37 atoms in the conventional cell
Cell: a = 5.472 Å, b = 9.061 Å, c = 10.169 Å, α = 88.41 °, β = 82.62 °, γ = 88.26 °
K ×1 at 0.8113 0.0009 0.8715; neighbours 8 O at 2.68–3.32 Å
K ×1 at 0.8766 0.3074 0.3650; neighbours 9 O at 2.82–3.44 Å
K ×1 at 0.6908 0.4832 0.6445; neighbours 8 O at 2.68–3.53 Å
K ×1 at 0.3225 0.2922 0.8362; neighbours 7 O at 2.68–3.25 Å
K ×1 at 0.6624 0.7162 0.1481; neighbours 8 O at 2.66–3.51 Å
K ×1 at 0.3313 0.4995 0.3635; neighbours 7 O at 2.64–3.19 Å
K ×1 at 0.1202 0.7396 0.6297; neighbours 9 O at 2.75–3.51 Å
K ×1 at 0.1812 0.0042 0.1571; neighbours 8 O at 2.77–3.23 Å
Li ×1 at 0.9092 0.2243 0.6894; neighbours 4 O at 1.92–2.07 Å
Li ×1 at 0.7134 0.5181 0.9300; neighbours 4 O at 1.92–2.05 Å
Li ×1 at 0.8391 0.0120 0.5583; neighbours 4 O at 1.92–2.24 Å
Li ×1 at 0.5927 0.7461 0.8098; neighbours 4 O at 1.91–2.00 Å
Li ×1 at 0.6128 0.0511 0.2973; neighbours 3 O at 1.88–1.94 Å
Li ×1 at 0.4019 0.9772 0.7087; neighbours 4 O at 1.86–2.08 Å
Li ×1 at 0.4186 0.2608 0.1821; neighbours 4 O at 1.83–2.03 Å
Li ×1 at 0.2965 0.4866 0.0663; neighbours 4 O at 1.94–2.06 Å
Li ×1 at 0.0746 0.7587 0.3152; neighbours 4 O at 1.89–2.05 Å
Cr ×1 at 0.8307 0.2857 0.0502; neighbours 4 O at 1.77–1.80 Å
Cr ×1 at 0.6492 0.7861 0.4525; neighbours 4 O at 1.74–1.80 Å
Cr ×1 at 0.3242 0.1880 0.5413; neighbours 4 O at 1.84–1.92 Å
Cr ×1 at 0.1796 0.7209 0.9481; neighbours 4 O at 1.77–1.81 Å
O ×1 at 0.8888 0.7030 0.8902; neighbours 1 Cr at 1.78 Å, 2 Li at 1.93–1.96 Å, 4 K at 2.72–3.53 Å
O ×1 at 0.8282 0.3114 0.8767; neighbours 1 Cr at 1.77 Å, 2 Li at 2.02–2.07 Å, 4 K at 2.68–2.96 Å
O ×1 at 0.8423 0.9290 0.3734; neighbours 1 Cr at 1.80 Å, 3 Li at 1.88–2.04 Å, 3 K at 2.77–3.44 Å
O ×1 at 0.8265 0.6231 0.4107; neighbours 1 Cr at 1.77 Å, 1 Li at 2.00 Å, 6 K at 2.69–3.13 Å
O ×1 at 0.6245 0.8120 0.6288; neighbours 1 Cr at 1.80 Å, 3 Li at 1.91–2.24 Å, 4 K at 2.77–3.32 Å
O ×1 at 0.6000 0.1592 0.6313; neighbours 1 Cr at 1.87 Å, 3 Li at 1.93–2.08 Å, 4 K at 2.70–3.21 Å
O ×1 at 0.6948 0.1175 0.1139; neighbours 1 Cr at 1.78 Å, 2 Li at 1.94–2.03 Å, 4 K at 2.70–3.39 Å
O ×1 at 0.3967 0.5790 0.8819; neighbours 1 Cr at 1.81 Å, 3 Li at 1.92–2.05 Å, 4 K at 2.70–3.51 Å
O ×1 at 0.6167 0.4286 0.1158; neighbours 1 Cr at 1.80 Å, 3 Li at 1.94–2.05 Å, 3 K at 2.66–3.21 Å
O ×1 at 0.3319 0.8857 0.8928; neighbours 1 Cr at 1.77 Å, 2 Li at 2.00–2.02 Å, 4 K at 2.83–3.37 Å
O ×1 at 0.3759 0.7875 0.3815; neighbours 1 Cr at 1.74 Å, 1 Li at 1.89 Å, 4 K at 2.64–3.23 Å
O ×1 at 0.3961 0.2066 0.3577; neighbours 2 Li at 1.83–1.88 Å, 1 Cr at 1.86 Å, 4 K at 2.67–3.14 Å
O ×1 at 0.1391 0.3573 0.5822; neighbours 1 Cr at 1.84 Å, 1 Li at 1.97 Å, 6 K at 2.65–3.51 Å
O ×1 at 0.1158 0.0522 0.6484; neighbours 3 Li at 1.86–1.92 Å, 1 Cr at 1.92 Å, 3 K at 2.68–3.25 Å
O ×1 at 0.1633 0.6930 0.1230; neighbours 1 Cr at 1.78 Å, 2 Li at 2.05 Å, 4 K at 2.72–3.19 Å
O ×1 at 0.1254 0.3030 0.1018; neighbours 1 Cr at 1.77 Å, 2 Li at 1.92–1.94 Å, 3 K at 2.77–2.84 Å
Volume 499.6 Å³ per formula unit, formation energy -1.970 eV/atom